Relaxed crystal structures (computed, from a machine-learned potential, ±0.05 eV/atom)

LaCeZn2
Space group Fm-3m (No. 225), 16 atoms in the conventional cell
Cell: a = 7.414 Å
La ×4 at 0.0000 0.0000 0.0000; neighbours 8 Zn at 3.21 Å, 6 Ce at 3.71 Å
Ce ×4 at 0.5000 0.0000 0.0000; neighbours 8 Zn at 3.21 Å, 6 La at 3.71 Å
Zn ×8 at 0.2500 0.7500 0.7500; neighbours 4 Ce at 3.21 Å, 4 La at 3.21 Å
Volume 101.9 Å³ per formula unit, formation energy -0.293 eV/atom

---

LiCe3
Space group Pm-3m (No. 221), 4 atoms in the conventional cell
Cell: a = 4.977 Å
Li ×1 at 0.5000 0.5000 0.5000; neighbours 12 Ce at 3.52 Å
Ce ×3 at 0.0000 0.0000 0.5000; neighbours 4 Li at 3.52 Å, 14 Ce at 3.52–4.98 Å
Volume 123.3 Å³ per formula unit, formation energy 0.209 eV/atom

---

LiMg6Ce
Space group Amm2 (No. 38), 16 atoms in the conventional cell
Cell: a = 4.963 Å, b = 7.792 Å, c = 10.315 Å
Li ×2 at 0.5000 0.5000 0.6808; neighbours 8 Mg at 3.06–3.23 Å, 2 Ce at 3.96 Å
Ce ×2 at 0.5000 0.0000 0.6129; neighbours 12 Mg at 3.22–3.45 Å, 2 Li at 3.96 Å, 2 Ce at 4.96 Å
Mg ×4 at 0.5000 0.2065 0.8937; neighbours 7 Mg at 3.03–3.38 Å, 1 Li at 3.17 Å, 2 Ce at 3.22–3.31 Å
Mg ×4 at 0.0000 0.2086 0.1085; neighbours 2 Li at 3.06 Å, 7 Mg at 3.21–3.33 Å, 2 Ce at 3.36 Å
Mg ×2 at 0.0000 0.5000 0.8810; neighbours 2 Li at 3.23 Å, 8 Mg at 3.25–3.38 Å, 2 Ce at 3.45 Å
Mg ×2 at 0.0000 0.0000 0.8290; neighbours 8 Mg at 3.03–3.31 Å, 2 Ce at 3.34 Å
Volume 199.4 Å³ per formula unit, formation energy 0.004 eV/atom

---

LiMg14Ce
Space group P-6m2 (No. 187), 16 atoms in the conventional cell
Cell: a = 6.535 Å, c = 10.285 Å
Li ×1 at 0.0000 0.0000 0.0000; neighbours 12 Mg at 3.12–3.27 Å
Ce ×1 at 0.0000 0.0000 0.5000; neighbours 12 Mg at 3.25–3.27 Å
Mg ×3 at 0.9975 0.4988 0.0000; neighbours 10 Mg at 3.13–3.29 Å, 2 Li at 3.27 Å
Mg ×3 at 0.0171 0.5085 0.5000; neighbours 10 Mg at 3.10–3.43 Å, 2 Ce at 3.27 Å
Mg ×6 at 0.1660 0.8340 0.2425; neighbours 1 Li at 3.12 Å, 10 Mg at 3.13–3.28 Å, 1 Ce at 3.25 Å
Mg ×2 at 0.6667 0.3333 0.2616; neighbours 12 Mg at 3.15–3.28 Å
Volume 380.4 Å³ per formula unit, formation energy 0.004 eV/atom

---

Li2CePrMo4O16
Space group P-4 (No. 81), 24 atoms in the conventional cell
Cell: a = 5.229 Å, c = 11.276 Å
Li ×2 at 0.5000 0.0000 0.7483; neighbours 6 O at 2.40–2.47 Å
Ce ×1 at 0.0000 0.0000 0.0000; neighbours 8 O at 2.44–2.48 Å
Pr ×1 at 0.5000 0.5000 0.5000; neighbours 8 O at 2.42–2.47 Å
Mo ×2 at 0.0000 0.5000 0.7484; neighbours 4 O at 1.77 Å
Mo ×1 at 0.5000 0.5000 0.0000; neighbours 4 O at 1.78 Å
Mo ×1 at 0.0000 0.0000 0.5000; neighbours 4 O at 1.78 Å
O ×4 at 0.8490 0.7373 0.8357; neighbours 1 Mo at 1.77 Å, 1 Ce at 2.44 Å
O ×4 at 0.3474 0.2393 0.3377; neighbours 1 Mo at 1.77 Å, 1 Pr at 2.42 Å, 1 Li at 2.47 Å
O ×4 at 0.7455 0.6456 0.0852; neighbours 1 Mo at 1.78 Å, 1 Li at 2.42 Å, 1 Ce at 2.48 Å
O ×4 at 0.2440 0.1488 0.5851; neighbours 1 Mo at 1.78 Å, 1 Li at 2.40 Å, 1 Pr at 2.47 Å
Volume 308.4 Å³ per formula unit, formation energy -2.520 eV/atom

---

Li2CeSmMo4O16
Space group P-4 (No. 81), 24 atoms in the conventional cell
Cell: a = 5.206 Å, c = 11.227 Å
Li ×2 at 0.0000 0.5000 0.7587; neighbours 6 O at 2.35–2.47 Å
Ce ×1 at 0.0000 0.0000 0.5000; neighbours 8 O at 2.45–2.46 Å
Sm ×1 at 0.5000 0.5000 0.0000; neighbours 8 O at 2.38–2.44 Å
Mo ×2 at 0.5000 0.0000 0.7549; neighbours 4 O at 1.77 Å
Mo ×1 at 0.0000 0.0000 0.0000; neighbours 4 O at 1.78 Å
Mo ×1 at 0.5000 0.5000 0.5000; neighbours 4 O at 1.77 Å
O ×4 at 0.3455 0.2425 0.8406; neighbours 1 Mo at 1.78 Å, 1 Sm at 2.38 Å, 1 Li at 2.42 Å
O ×4 at 0.8498 0.7366 0.3336; neighbours 1 Mo at 1.77 Å, 1 Ce at 2.45 Å
O ×4 at 0.7470 0.6452 0.5855; neighbours 1 Mo at 1.77 Å, 1 Ce at 2.46 Å, 1 Li at 2.47 Å
O ×4 at 0.2439 0.1537 0.0849; neighbours 1 Mo at 1.78 Å, 1 Li at 2.35 Å, 1 Sm at 2.44 Å
Volume 304.2 Å³ per formula unit, formation energy -2.522 eV/atom

---

Li2CeSmMo4O16
Space group P1 (No. 1), 24 atoms in the conventional cell
Cell: a = 5.182 Å, b = 5.241 Å, c = 11.327 Å, α = 90.87 °, β = 91.25 °, γ = 90.00 °
Li ×1 at 0.7884 0.4980 0.8377; neighbours 4 O at 2.05–2.42 Å
Li ×1 at 0.2850 0.9892 0.3461; neighbours 4 O at 2.06–2.46 Å
Ce ×1 at 0.2425 0.5005 0.1248; neighbours 8 O at 2.45–2.47 Å
Sm ×1 at 0.7460 0.0050 0.6248; neighbours 8 O at 2.38–2.44 Å
Mo ×1 at 0.2406 0.9906 0.8699; neighbours 5 O at 1.75–2.69 Å
Mo ×1 at 0.7427 0.4969 0.3800; neighbours 4 O at 1.76–1.78 Å
Mo ×1 at 0.2519 0.5076 0.6305; neighbours 4 O at 1.76–1.80 Å
Mo ×1 at 0.7473 0.0018 0.1344; neighbours 4 O at 1.76–1.79 Å
O ×1 at 0.4901 0.8547 0.7832; neighbours 1 Mo at 1.78 Å, 1 Sm at 2.40 Å
O ×1 at 0.9809 0.3568 0.2902; neighbours 1 Mo at 1.77 Å, 1 Ce at 2.46 Å
O ×1 at 0.0014 0.1647 0.7878; neighbours 1 Mo at 1.79 Å, 1 Li at 2.14 Å, 1 Sm at 2.39 Å
O ×1 at 0.5054 0.6600 0.2936; neighbours 1 Mo at 1.78 Å, 1 Li at 2.15 Å, 1 Ce at 2.46 Å
O ×1 at 0.8868 0.2346 0.0455; neighbours 1 Mo at 1.76 Å, 1 Ce at 2.46 Å
O ×1 at 0.4014 0.7380 0.5429; neighbours 1 Mo at 1.76 Å, 1 Sm at 2.43 Å
O ×1 at 0.6049 0.7519 0.0505; neighbours 1 Mo at 1.76 Å, 1 Ce at 2.46 Å
O ×1 at 0.0955 0.2622 0.5488; neighbours 1 Mo at 1.76 Å, 1 Sm at 2.44 Å
O ×1 at 0.0073 0.6698 0.7133; neighbours 2 Mo at 1.80–2.69 Å, 1 Li at 2.05 Å, 1 Sm at 2.43 Å
O ×1 at 0.4968 0.1549 0.2159; neighbours 1 Mo at 1.79 Å, 1 Li at 2.06 Å, 1 Ce at 2.47 Å
O ×1 at 0.5048 0.3556 0.7122; neighbours 1 Mo at 1.78 Å, 1 Li at 2.15 Å, 1 Sm at 2.43 Å
O ×1 at 0.0064 0.8600 0.2161; neighbours 1 Mo at 1.78 Å, 1 Li at 2.14 Å, 1 Ce at 2.47 Å
O ×1 at 0.5956 0.2519 0.4621; neighbours 1 Mo at 1.78 Å, 1 Sm at 2.38 Å, 1 Li at 2.46 Å
O ×1 at 0.0973 0.7480 0.9538; neighbours 1 Mo at 1.77 Å, 1 Li at 2.42 Å, 1 Ce at 2.45 Å
O ×1 at 0.8950 0.7310 0.4705; neighbours 1 Mo at 1.76 Å, 1 Sm at 2.39 Å
O ×1 at 0.3860 0.2163 0.9654; neighbours 1 Mo at 1.75 Å, 1 Ce at 2.45 Å
Volume 307.5 Å³ per formula unit, formation energy -2.524 eV/atom

---

NaLiCeWO6
Space group F-43m (No. 216), 40 atoms in the conventional cell
Cell: a = 8.212 Å
Na ×4 at 0.2500 0.2500 0.7500; neighbours 12 O at 2.91 Å
Li ×4 at 0.2500 0.2500 0.2500
Ce ×4 at 0.0000 0.5000 0.0000; neighbours 6 O at 2.20 Å
W ×4 at 0.0000 0.0000 0.0000; neighbours 6 O at 1.91 Å
O ×24 at 0.2678 0.5000 0.0000; neighbours 1 W at 1.91 Å, 1 Ce at 2.20 Å, 2 Na at 2.91 Å
Volume 138.5 Å³ per formula unit, formation energy -2.512 eV/atom

* * *

Relaxed crystal structure (±0.03 eV per atom)

LiCeO2
Space group P2_1/c (No. 14), 16 atoms in the conventional cell
Cell: a = 5.778 Å, b = 6.112 Å, c = 5.774 Å, β = 102.36 °
Li ×4 at 0.8370 0.1405 0.3182
Ce ×4 at 0.2985 0.0700 0.1963
O ×4 at 0.5900 0.2388 0.5142
O ×4 at 0.0728 0.1304 0.7956
Volume 49.8 Å³ per formula unit, formation energy -12.47 eV per formula unit